Relaxed crystal structures (calculated, machine-learned potential, ±0.03 eV/atom)

AgCoF3
Space group Pm-3m (No. 221), 5 atoms in the conventional cell
Cell: a = 3.992 Å
Co ×1; neighbours 6 F at 2.00 Å
Ag ×1
F ×3; neighbours 2 Co at 2.00 Å
Volume 63.6 Å³ per formula unit, formation energy -1.804 eV/atom

Sr2TbIrO6
Space group P2_1/c (No. 14), 20 atoms in the conventional cell
Cell: a = 5.745 Å, b = 5.748 Å, c = 9.925 Å, β = 125.12 °
Sr ×4; neighbours 12 O at 2.54–3.37 Å
Tb ×2; neighbours 6 O at 2.15 Å
Ir ×2; neighbours 6 O at 1.99 Å
O ×4; neighbours 1 Ir at 1.99 Å, 1 Tb at 2.15 Å, 4 Sr at 2.56–3.35 Å
O ×4; neighbours 1 Ir at 1.99 Å, 1 Tb at 2.15 Å, 4 Sr at 2.55–3.37 Å
O ×4; neighbours 1 Ir at 1.99 Å, 1 Tb at 2.15 Å, 4 Sr at 2.54–3.23 Å
Volume 134.0 Å³ per formula unit, formation energy -2.607 eV/atom